Crystal structures (computed, machine-learned potential, ±5 kJ/mol per atom)

### Fe3Si
Space group P4/mmm (No. 123), 4 atoms in the conventional cell
Cell: a = 2.856 Å, c = 5.434 Å
Fe ×2 at 0.5000 0.5000 0.7581; neighbours 4 Si at 2.41 Å, 10 Fe at 2.46–2.86 Å
Fe ×1 at 0.0000 0.0000 0.5000; neighbours 12 Fe at 2.46–2.86 Å, 2 Si at 2.72 Å
Si ×1 at 0.0000 0.0000 0.0000; neighbours 10 Fe at 2.41–2.72 Å
Volume 44.3 Å³ per formula unit, formation energy -53 kJ/mol

### FeSi2
Space group Cmce (No. 64), 48 atoms in the conventional cell
Cell: a = 9.831 Å, b = 7.746 Å, c = 7.798 Å
Fe ×8 at 0.0000 0.1915 0.3142; neighbours 8 Si at 2.32–2.42 Å, 2 Fe at 2.96 Å
Fe ×8 at 0.2155 0.5000 0.0000; neighbours 8 Si at 2.33–2.38 Å, 2 Fe at 2.96 Å
Si ×16 at 0.1266 0.5455 0.7265; neighbours 4 Fe at 2.32–2.41 Å, 5 Si at 2.45–2.57 Å
Si ×16 at 0.1284 0.2744 0.5510; neighbours 4 Fe at 2.33–2.42 Å, 5 Si at 2.48–2.57 Å
Volume 37.1 Å³ per formula unit, formation energy -93 kJ/mol

### FeSi2
Space group P4/mmm (No. 123), 3 atoms in the conventional cell
Cell: a = 2.695 Å, c = 5.132 Å
Fe ×1 at 0.5000 0.5000 0.0000; neighbours 8 Si at 2.37 Å, 4 Fe at 2.70 Å
Si ×2 at 0.0000 0.0000 0.7269; neighbours 1 Si at 2.33 Å, 4 Fe at 2.37 Å
Volume 37.3 Å³ per formula unit, formation energy -79 kJ/mol

### Fe5Si3
Space group Ia-3d (No. 230), 64 atoms in the conventional cell
Cell: a = 8.981 Å
Fe ×24 at 0.5000 0.2500 0.8750; neighbours 6 Si at 2.25–2.75 Å, 8 Fe at 2.51–2.75 Å
Fe ×16 at 0.7500 0.2500 0.7500; neighbours 6 Si at 2.51 Å, 6 Fe at 2.51 Å
Si ×24 at 0.5000 0.2500 0.1250; neighbours 10 Fe at 2.25–2.75 Å
Volume 90.6 Å³ per formula unit, formation energy -68 kJ/mol